Crystal structures (computed, machine-learned potential, ±0.03 eV/atom)

### LiCoPO4
Space group I-4 (No. 82), 14 atoms in the conventional cell
Cell: a = 4.753 Å, c = 7.315 Å
Li ×2 at 0.0000 0.0000 0.5000; neighbours 4 O at 1.98 Å
Co ×2 at 0.0000 0.0000 0.0000; neighbours 4 O at 1.97 Å
P ×2 at 0.0000 0.5000 0.7500; neighbours 4 O at 1.54 Å
O ×8 at 0.8122 0.3111 0.8692; neighbours 1 P at 1.54 Å, 1 Co at 1.97 Å, 1 Li at 1.98 Å
Volume 82.6 Å³ per formula unit, formation energy -2.296 eV/atom
Same arrangement of atoms: LiVBO4, MgVBO4, MgCuPO4

### Li2CoP2O7
Space group C2/c (No. 15), 48 atoms in the conventional cell
Cell: a = 15.274 Å, b = 4.851 Å, c = 8.698 Å, β = 114.03 °
Li ×8 at 0.8101 0.6378 0.4487; neighbours 4 O at 1.88–1.95 Å
Co ×4 at 0.0000 0.5000 0.0000; neighbours 4 O at 1.98 Å
P ×8 at 0.1021 0.8740 0.3119; neighbours 4 O at 1.49–1.63 Å
O ×4 at 0.0000 0.0343 0.2500; neighbours 2 P at 1.63 Å
O ×8 at 0.8963 0.7358 0.3444; neighbours 1 P at 1.52 Å, 1 Li at 1.94 Å, 1 Co at 1.98 Å
O ×8 at 0.1004 0.3412 0.9381; neighbours 1 P at 1.52 Å, 1 Li at 1.95 Å, 1 Co at 1.98 Å
O ×8 at 0.1777 0.0883 0.3836; neighbours 1 P at 1.49 Å, 2 Li at 1.88–1.93 Å
Volume 147.2 Å³ per formula unit, formation energy -2.408 eV/atom

### LiCo2P2O8
Space group Pc (No. 7), 26 atoms in the conventional cell
Cell: a = 4.966 Å, b = 6.985 Å, c = 9.666 Å, β = 94.15 °
Li ×2 at 0.7260 0.2468 0.5975; neighbours 5 O at 1.97–2.37 Å
Co ×2 at 0.2410 0.2424 0.8253; neighbours 4 O at 1.81–1.89 Å
Co ×2 at 0.7588 0.7667 0.6921; neighbours 4 O at 1.94–1.98 Å
P ×2 at 0.7519 0.4742 0.9154; neighbours 4 O at 1.52–1.55 Å
P ×2 at 0.2479 0.9815 0.5920; neighbours 4 O at 1.50–1.57 Å
O ×2 at 0.1780 0.0322 0.9340; neighbours 1 P at 1.54 Å, 1 Co at 1.85 Å
O ×2 at 0.0530 0.4397 0.8925; neighbours 1 P at 1.55 Å, 1 Co at 1.81 Å
O ×2 at 0.6837 0.6803 0.8763; neighbours 1 P at 1.52 Å, 1 Co at 1.94 Å, 1 Li at 2.19 Å
O ×2 at 0.5972 0.3233 0.8221; neighbours 1 P at 1.55 Å, 1 Co at 1.86 Å, 1 Li at 2.37 Å
O ×2 at 0.1365 0.8129 0.6661; neighbours 1 P at 1.50 Å, 1 Co at 1.94 Å
O ×2 at 0.1228 0.1736 0.6415; neighbours 1 P at 1.57 Å, 1 Co at 1.89 Å, 1 Li at 2.05 Å
O ×2 at 0.5546 0.9963 0.6239; neighbours 1 P at 1.54 Å, 1 Li at 1.97 Å, 1 Co at 1.98 Å
O ×2 at 0.6950 0.5459 0.5671; neighbours 1 P at 1.52 Å, 1 Co at 1.97 Å, 1 Li at 2.11 Å
Volume 167.2 Å³ per formula unit, formation energy -2.083 eV/atom

### Li4CoP2O8
Space group P2_1/c (No. 14), 60 atoms in the conventional cell
Cell: a = 8.090 Å, b = 10.225 Å, c = 8.040 Å, β = 104.87 °
Li ×4 at 0.4780 0.5750 0.7277; neighbours 4 O at 1.96–2.03 Å
Li ×4 at 0.8474 0.3475 0.3480; neighbours 4 O at 1.93–2.02 Å
Li ×4 at 0.3445 0.3375 0.8421; neighbours 4 O at 1.90–1.95 Å
Li ×4 at 0.5986 0.3368 0.5987; neighbours 4 O at 1.93–2.02 Å
Co ×4 at 0.0923 0.3439 0.0890; neighbours 4 O at 1.95 Å
P ×4 at 0.7071 0.4079 0.9722; neighbours 4 O at 1.53 Å
P ×4 at 0.2299 0.0914 0.9654; neighbours 4 O at 1.53–1.55 Å
O ×4 at 0.1946 0.3314 0.6172; neighbours 1 P at 1.54 Å, 1 Li at 1.90 Å, 1 Co at 1.96 Å
O ×4 at 0.0671 0.3984 0.3150; neighbours 1 P at 1.55 Å, 1 Li at 1.93 Å, 1 Co at 1.96 Å
O ×4 at 0.6585 0.3475 0.1276; neighbours 1 P at 1.53 Å, 3 Li at 1.94–2.02 Å
O ×4 at 0.5576 0.0997 0.3104; neighbours 1 P at 1.53 Å, 3 Li at 1.92–1.96 Å
O ×4 at 0.1398 0.8332 0.5628; neighbours 1 P at 1.54 Å, 1 Co at 1.96 Å, 1 Li at 1.97 Å
O ×4 at 0.2746 0.9503 0.0213; neighbours 1 P at 1.53 Å, 3 Li at 1.93–2.03 Å
O ×4 at 0.7529 0.5532 0.0097; neighbours 1 P at 1.54 Å, 1 Li at 1.94 Å, 1 Co at 1.95 Å
O ×4 at 0.3796 0.1545 0.9090; neighbours 1 P at 1.54 Å, 3 Li at 1.95–2.02 Å
Volume 160.7 Å³ per formula unit, formation energy -2.519 eV/atom

### Li3Co3P4O16
Space group P2_1 (No. 4), 52 atoms in the conventional cell
Cell: a = 8.598 Å, b = 7.886 Å, c = 9.355 Å, β = 112.88 °
Li ×2 at 0.5895 0.3721 0.2467; neighbours 5 O at 1.84–2.24 Å
Li ×2 at 0.1008 0.1350 0.2440; neighbours 5 O at 1.89–2.22 Å
Li ×2 at 0.5920 0.1344 0.7466; neighbours 5 O at 1.83–2.22 Å
Co ×2 at 0.1023 0.3572 0.7470; neighbours 5 O at 1.87–2.08 Å
Co ×2 at 0.4856 0.0109 0.2625; neighbours 6 O at 1.94–2.42 Å
Co ×2 at 0.9962 0.9858 0.7544; neighbours 6 O at 1.83–2.23 Å
P ×2 at 0.6288 0.6837 0.0710; neighbours 4 O at 1.48–1.59 Å
P ×2 at 0.1385 0.6979 0.5841; neighbours 4 O at 1.52–1.56 Å
P ×2 at 0.8691 0.2998 0.9191; neighbours 4 O at 1.53–1.55 Å
P ×2 at 0.3697 0.3147 0.4250; neighbours 4 O at 1.48–1.57 Å
O ×2 at 0.6915 0.3704 0.8800; neighbours 1 P at 1.53 Å, 1 Co at 1.94 Å, 1 Li at 2.22 Å
O ×2 at 0.3151 0.6401 0.6081; neighbours 1 P at 1.52 Å, 1 Co at 1.96 Å, 1 Li at 2.24 Å
O ×2 at 0.4640 0.0711 0.8636; neighbours 1 P at 1.48 Å, 2 Li at 1.84–1.90 Å
O ×2 at 0.9513 0.0695 0.3508; neighbours 1 P at 1.54 Å, 1 Co at 1.88 Å, 1 Li at 1.98 Å
O ×2 at 0.8178 0.8696 0.6152; neighbours 1 P at 1.57 Å, 1 Co at 1.83 Å, 1 Li at 2.22 Å
O ×2 at 0.9693 0.2031 0.5944; neighbours 1 P at 1.56 Å, 2 Co at 1.88–2.23 Å
O ×2 at 0.9627 0.2962 0.0952; neighbours 1 P at 1.53 Å, 1 Li at 1.92 Å, 1 Co at 1.99 Å
O ×2 at 0.3425 0.3662 0.8519; neighbours 1 P at 1.59 Å, 2 Co at 1.91–2.42 Å
O ×2 at 0.1788 0.1353 0.8765; neighbours 1 P at 1.58 Å, 2 Co at 1.94–2.08 Å
O ×2 at 0.8528 0.1251 0.8444; neighbours 1 P at 1.53 Å, 1 Co at 2.06 Å, 1 Li at 2.07 Å
O ×2 at 0.0351 0.9213 0.1486; neighbours 1 P at 1.55 Å, 1 Co at 1.87 Å, 1 Li at 1.89 Å
O ×2 at 0.8506 0.3702 0.3400; neighbours 1 P at 1.52 Å, 1 Co at 2.06 Å, 1 Li at 2.07 Å
O ×2 at 0.4508 0.1924 0.1057; neighbours 1 P at 1.52 Å, 1 Li at 1.99 Å, 1 Co at 1.99 Å
O ×2 at 0.5423 0.9320 0.6423; neighbours 1 P at 1.48 Å, 2 Li at 1.83–1.87 Å
O ×2 at 0.5460 0.8125 0.3963; neighbours 1 P at 1.54 Å, 1 Co at 1.94 Å, 1 Li at 1.98 Å
O ×2 at 0.3494 0.1334 0.3558; neighbours 1 P at 1.55 Å, 1 Co at 1.96 Å, 1 Li at 1.98 Å
Volume 292.2 Å³ per formula unit, formation energy -2.148 eV/atom

### Li2Co3P4O14
Space group P-1 (No. 2), 46 atoms in the conventional cell
Cell: a = 5.189 Å, b = 6.352 Å, c = 15.652 Å, α = 82.13 °, β = 82.47 °, γ = 72.17 °
Li ×2 at 0.9260 0.7947 0.0183; neighbours 4 O at 1.91–2.18 Å
Li ×2 at 0.3428 0.7011 0.1215; neighbours 3 O at 1.93–2.02 Å
Co ×2 at 0.8032 0.7113 0.4076; neighbours 5 O at 2.00–2.09 Å
Co ×2 at 0.0538 0.6389 0.8170; neighbours 6 O at 2.00–2.18 Å
Co ×2 at 0.2279 0.9606 0.3317; neighbours 6 O at 2.06–2.26 Å
P ×2 at 0.1908 0.1087 0.7948; neighbours 4 O at 1.51–1.59 Å
P ×2 at 0.3651 0.4189 0.3197; neighbours 4 O at 1.48–1.59 Å
P ×2 at 0.2982 0.7853 0.5409; neighbours 4 O at 1.50–1.60 Å
P ×2 at 0.4683 0.7593 0.9275; neighbours 4 O at 1.51–1.61 Å
O ×2 at 0.2277 0.3080 0.0665; neighbours 1 P at 1.52 Å, 1 Li at 1.91 Å, 1 Co at 2.18 Å
O ×2 at 0.1239 0.9886 0.5849; neighbours 1 P at 1.53 Å, 2 Co at 2.07 Å
O ×2 at 0.2888 0.8531 0.0067; neighbours 1 P at 1.52 Å, 3 Li at 1.93–2.18 Å
O ×2 at 0.6281 0.4301 0.2720; neighbours 1 P at 1.48 Å, 1 Co at 2.00 Å
O ×2 at 0.4233 0.3001 0.4144; neighbours 2 P at 1.59 Å
O ×2 at 0.3537 0.1530 0.7110; neighbours 1 P at 1.51 Å, 2 Co at 2.09–2.11 Å
O ×2 at 0.9577 0.6903 0.1553; neighbours 1 P at 1.53 Å, 2 Li at 2.02–2.17 Å, 1 Co at 2.09 Å
O ×2 at 0.8383 0.3940 0.4512; neighbours 1 P at 1.50 Å, 1 Co at 2.00 Å
O ×2 at 0.4229 0.9679 0.8547; neighbours 2 P at 1.59 Å
O ×2 at 0.1715 0.6496 0.3336; neighbours 1 P at 1.53 Å, 2 Co at 2.06–2.08 Å
O ×2 at 0.3777 0.5791 0.8974; neighbours 1 P at 1.51 Å, 1 Li at 1.95 Å, 1 Co at 2.14 Å
O ×2 at 0.5926 0.1545 0.5515; neighbours 1 P at 1.52 Å, 2 Co at 2.02–2.10 Å
O ×2 at 0.0076 0.0209 0.2109; neighbours 1 P at 1.52 Å, 2 Co at 2.08–2.26 Å
O ×2 at 0.2202 0.2808 0.2825; neighbours 1 P at 1.53 Å, 2 Co at 2.06–2.15 Å
Volume 242.2 Å³ per formula unit, formation energy -2.287 eV/atom